Crystal structures (computed, from a machine-learned potential, ±5 kJ/mol per atom)

Rb12MgCl4O4
Space group P1 (No. 1), 21 atoms in the conventional cell
Cell: a = 7.702 Å, b = 7.720 Å, c = 12.139 Å, α = 77.89 °, β = 83.50 °, γ = 88.14 °
Rb ×1 at 0.5630 0.8272 0.7078; neighbours 2 O at 2.72 Å, 2 Cl at 3.17–3.32 Å
Rb ×1 at 0.7868 0.8179 0.4313; neighbours 2 O at 2.70–2.73 Å, 3 Cl at 3.26–4.16 Å
Rb ×1 at 0.7017 0.7815 0.0835; neighbours 2 O at 2.65–2.85 Å, 1 Cl at 3.22 Å
Rb ×1 at 0.3657 0.5210 0.9861; neighbours 2 O at 2.64–2.80 Å, 1 Cl at 3.33 Å
Rb ×1 at 0.2632 0.7853 0.4966; neighbours 2 O at 2.77–2.79 Å, 4 Cl at 3.35–3.73 Å
Rb ×1 at 0.9881 0.5420 0.7300; neighbours 1 O at 2.60 Å, 2 Cl at 3.27 Å
Rb ×1 at 0.0946 0.5501 0.2855; neighbours 2 O at 2.80 Å, 2 Cl at 3.25–3.31 Å
Rb ×1 at 0.6408 0.1444 0.8528; neighbours 1 O at 2.57 Å, 2 Cl at 3.17–3.30 Å
Rb ×1 at 0.7522 0.2888 0.5134; neighbours 2 O at 2.76–2.79 Å, 4 Cl at 3.48–3.84 Å
Rb ×1 at 0.1425 0.9216 0.9512; neighbours 2 O at 2.62–2.84 Å, 1 Cl at 3.35 Å
Rb ×1 at 0.2423 0.2542 0.5460; neighbours 2 O at 2.81–2.89 Å, 4 Cl at 3.25–3.73 Å
Rb ×1 at 0.4989 0.1627 0.2883; neighbours 1 O at 2.58 Å, 2 Cl at 3.23–3.27 Å
Mg ×1 at 0.9081 0.3722 0.0566; neighbours 1 O at 1.85 Å
Cl ×1 at 0.9645 0.9728 0.7071; neighbours 8 Rb at 3.27–4.16 Å
Cl ×1 at 0.4056 0.4475 0.7239; neighbours 7 Rb at 3.17–3.84 Å
Cl ×1 at 0.5120 0.5710 0.3223; neighbours 7 Rb at 3.22–3.73 Å
Cl ×1 at 0.0786 0.1217 0.3236; neighbours 6 Rb at 3.23–3.61 Å
O ×1 at 0.4785 0.8506 0.9292; neighbours 5 Rb at 2.57–2.73 Å
O ×1 at 0.5197 0.0265 0.4995; neighbours 6 Rb at 2.58–2.81 Å
O ×1 at 0.0162 0.5804 0.0619; neighbours 1 Mg at 1.85 Å, 4 Rb at 2.80–2.85 Å
O ×1 at 0.9935 0.5440 0.5152; neighbours 6 Rb at 2.60–2.89 Å
Volume 701.2 Å³ per formula unit, formation energy -2975 kJ/mol

AgIn2Se3Br
Space group R-3m (No. 166), 42 atoms in the conventional cell
Cell: a = 8.097 Å, c = 19.156 Å
In ×3 at 0.0000 0.0000 0.0000; neighbours 6 Se at 2.73 Å
In ×9 at 0.6667 0.8333 0.8333; neighbours 4 Se at 2.68 Å, 2 Br at 2.91 Å
Ag ×6 at 0.6667 0.3333 0.7455; neighbours 3 Se at 2.57 Å, 1 Br at 2.97 Å
Se ×18 at 0.3021 0.1511 0.9101; neighbours 1 Ag at 2.57 Å, 3 In at 2.68–2.73 Å
Br ×6 at 0.6667 0.3333 0.0762; neighbours 3 In at 2.91 Å, 1 Ag at 2.97 Å
Volume 181.3 Å³ per formula unit, formation energy -422 kJ/mol
Same arrangement of atoms: AgIn2S3Br

ErMo3B7
Space group Pnma (No. 62), 44 atoms in the conventional cell
Cell: a = 10.990 Å, b = 3.083 Å, c = 12.771 Å
Er ×4 at 0.4484 0.2500 0.6912; neighbours 13 B at 2.64–3.34 Å, 2 Er at 3.08 Å, 8 Mo at 3.23–3.67 Å
B ×4 at 0.2514 0.2500 0.8266; neighbours 2 B at 1.80 Å, 5 Mo at 2.30–2.36 Å, 2 Er at 2.77–3.34 Å
B ×4 at 0.0681 0.2500 0.6153; neighbours 3 B at 1.79–1.84 Å, 5 Mo at 2.29–2.45 Å, 1 Er at 2.80 Å
B ×4 at 0.0102 0.2500 0.3616; neighbours 3 B at 1.74–1.79 Å, 4 Mo at 2.29–2.54 Å, 2 Er at 2.71 Å
B ×4 at 0.2312 0.2500 0.5823; neighbours 3 B at 1.81–1.84 Å, 5 Mo at 2.22–2.43 Å, 1 Er at 2.76 Å
B ×4 at 0.0366 0.2500 0.0198; neighbours 3 B at 1.74–1.81 Å, 3 Mo at 2.24–2.32 Å, 3 Er at 2.68–2.86 Å
B ×4 at 0.1841 0.2500 0.0684; neighbours 3 B at 1.74–1.81 Å, 4 Mo at 2.24–2.50 Å, 2 Er at 2.64 Å
B ×4 at 0.1646 0.2500 0.3319; neighbours 3 B at 1.74–1.80 Å, 4 Mo at 2.33–2.43 Å, 2 Er at 2.67 Å
Mo ×4 at 0.8824 0.2500 0.5272; neighbours 12 B at 2.33–2.54 Å, 7 Mo at 2.92–3.09 Å, 1 Er at 3.67 Å
Mo ×4 at 0.3391 0.2500 0.4355; neighbours 9 B at 2.22–2.33 Å, 5 Mo at 2.92–3.08 Å, 3 Er at 3.23–3.48 Å
Mo ×4 at 0.3158 0.2500 0.2027; neighbours 9 B at 2.24–2.34 Å, 4 Mo at 2.98–3.08 Å, 4 Er at 3.29–3.31 Å
Volume 108.2 Å³ per formula unit, formation energy -598 kJ/mol

Mg6TiVO8
Space group P4/mmm (No. 123), 16 atoms in the conventional cell
Cell: a = 4.241 Å, c = 8.493 Å
Mg ×1 at 0.5000 0.5000 0.0000; neighbours 6 O at 2.12 Å
Mg ×1 at 0.5000 0.5000 0.5000; neighbours 6 O at 2.12 Å
Mg ×4 at 0.0000 0.5000 0.2483; neighbours 6 O at 2.11–2.14 Å
Ti ×1 at 0.0000 0.0000 0.5000; neighbours 6 O at 2.12–2.14 Å
V ×1 at 0.0000 0.0000 0.0000; neighbours 6 O at 2.10–2.12 Å
O ×2 at 0.0000 0.0000 0.2475; neighbours 1 V at 2.10 Å, 4 Mg at 2.12 Å, 1 Ti at 2.14 Å
O ×2 at 0.5000 0.5000 0.2500; neighbours 6 Mg at 2.12 Å
O ×2 at 0.0000 0.5000 0.0000; neighbours 4 Mg at 2.11 Å, 2 V at 2.12 Å
O ×2 at 0.0000 0.5000 0.5000; neighbours 4 Mg at 2.12–2.14 Å, 2 Ti at 2.12 Å
Volume 152.7 Å³ per formula unit, formation energy -4398 kJ/mol
Same arrangement of atoms: Mg6CdHfO8, SrMg6CdO8, Mg6ZnTiO8, SrCaMg6O8

---

Crystal structure (±0.05 eV/atom)

Mg6FeNi
Space group Pm (No. 6), 8 atoms in the conventional cell
Cell: a = 5.941 Å, b = 4.731 Å, c = 5.975 Å, β = 117.96 °
Mg ×1 at 0.1435 0.0000 0.3521
Mg ×1 at 0.6776 0.0000 0.8153
Mg ×1 at 0.3356 0.5000 0.1734
Mg ×1 at 0.8482 0.5000 0.6483
Mg ×1 at 0.3373 0.5000 0.6820
Mg ×1 at 0.8108 0.5000 0.1576
Fe ×1 at 0.2219 0.0000 0.8856
Ni ×1 at 0.6251 0.0000 0.2858
Volume 148.3 Å³ per formula unit, formation energy 0.156 eV/atom